## Crystal structures of CHN (computed, from a machine-learned potential, ±1.9 kJ/mol)

A) I4mm, 40.8 Å³ per formula unit, energy above the lowest 61.0 kJ/mol
   H: 1 C at 1.08 Å
   C: 1 H at 1.08 Å, 1 N at 1.15 Å
   N: 1 C at 1.15 Å

B) Imm2, 40.4 Å³ per formula unit, energy above the lowest 61.0 kJ/mol
   H: 1 C at 1.08 Å
   C: 1 H at 1.08 Å, 1 N at 1.15 Å
   N: 1 C at 1.15 Å

C) P2_13, 15.9 Å³ per formula unit, energy above the lowest 46.1 kJ/mol
   H: 1 C at 1.08 Å
   C: 1 H at 1.08 Å, 3 N at 1.47 Å
   N: 3 C at 1.47 Å

D) P2_1/c, 31.0 Å³ per formula unit, energy above the lowest 0.0 kJ/mol
   H: 1 N at 1.01 Å
   C: 0 to 2 N at 1.16–1.33 Å, 1 to 3 C at 1.40–1.42 Å
   N: 0 to 2 H at 1.01 Å, 1 C at 1.16–1.33 Å